## Relaxed crystal structure (computed, ±5 kJ/mol per atom)

NiH8N4S2O8
Space group P-1 (No. 2), 23 atoms in the conventional cell
Cell: a = 5.146 Å, b = 5.827 Å, c = 7.252 Å, α = 84.72 °, β = 71.99 °, γ = 85.92 °
Ni ×1 at 0.5000 0.0000 0.0000
H ×2 at 0.4009 0.1912 0.7064
H ×2 at 0.7433 0.1031 0.6336
H ×2 at 0.5141 0.5250 0.8030
H ×2 at 0.8677 0.4325 0.7164
S ×2 at 0.8917 0.2046 0.2138
N ×2 at 0.5898 0.1954 0.7274
N ×2 at 0.6635 0.4027 0.7429
O ×2 at 0.1651 0.2109 0.0668
O ×2 at 0.8639 0.9877 0.3368
O ×2 at 0.6784 0.2254 0.1112
O ×2 at 0.8477 0.4056 0.3278
Volume 205.7 Å³ per formula unit, formation energy -1703 kJ/mol